## Relaxed crystal structures (calculated, ±0.05 eV/atom)

### LiMo2AsO9
Space group Pmmn (No. 59), 26 atoms in the conventional cell, origin choice 2
Cell: a = 5.414 Å, b = 7.542 Å, c = 8.852 Å
Li ×2 at 0.7500 0.2500 0.3941; neighbours 5 O at 1.94–2.01 Å
Mo ×4 at 0.2500 0.9587 0.2612; neighbours 6 O at 1.70–2.28 Å
As ×2 at 0.7500 0.7500 0.0439; neighbours 4 O at 1.67 Å
O ×4 at 0.7500 0.5619 0.9428; neighbours 1 As at 1.68 Å, 1 Mo at 1.97 Å
O ×8 at 0.0043 0.0688 0.3341; neighbours 1 Mo at 1.70 Å, 1 Li at 2.01 Å
O ×4 at 0.9920 0.2500 0.8523; neighbours 1 As at 1.67 Å, 2 Mo at 2.28 Å
O ×2 at 0.2500 0.7500 0.3865; neighbours 2 Mo at 1.93 Å, 1 Li at 1.94 Å
Volume 180.7 Å³ per formula unit, formation energy -1.898 eV/atom

### La2NiSi3
Space group P-6m2 (No. 187), 6 atoms in the conventional cell
Cell: a = 4.083 Å, c = 8.627 Å
La ×2 at 0.3333 0.6667 0.2445; neighbours 3 Ni at 3.16 Å, 9 Si at 3.16–3.23 Å, 8 La at 4.08–4.41 Å
Si ×1 at 0.0000 0.0000 0.5000; neighbours 3 Si at 2.36 Å, 6 La at 3.23 Å
Si ×1 at 0.6667 0.3333 0.0000; neighbours 3 Ni at 2.36 Å, 6 La at 3.16 Å
Si ×1 at 0.6667 0.3333 0.5000; neighbours 3 Si at 2.36 Å, 6 La at 3.23 Å
Ni ×1 at 0.0000 0.0000 0.0000; neighbours 3 Si at 2.36 Å, 6 La at 3.16 Å
Volume 124.5 Å³ per formula unit, formation energy -0.718 eV/atom

* * *

## Relaxed crystal structure (±0.7 kcal/mol per atom)

RbAg4I5
Space group P1 (No. 1), 40 atoms in the conventional cell
Cell: a = 11.093 Å, b = 11.101 Å, c = 11.213 Å, α = 89.30 °, β = 89.45 °, γ = 89.61 °
Rb ×1 at 1.0000 0.9958 0.0121; neighbours 6 I at 3.53–3.64 Å
Rb ×1 at 0.4942 0.7546 0.7548; neighbours 6 I at 3.55–3.65 Å
Rb ×1 at 0.7421 0.5169 0.2620; neighbours 8 I at 3.56–4.56 Å
Rb ×1 at 0.2402 0.2540 0.4955; neighbours 6 I at 3.50–3.64 Å
Ag ×1 at 0.3901 0.8906 0.3406; neighbours 4 I at 2.76–3.06 Å
Ag ×1 at 0.9055 0.8404 0.4205; neighbours 4 I at 2.77–2.94 Å
Ag ×1 at 0.8847 0.7806 0.6877; neighbours 4 I at 2.82–2.91 Å
Ag ×1 at 0.1200 0.6739 0.7750; neighbours 4 I at 2.80–2.89 Å
Ag ×1 at 0.1118 0.6656 0.3953; neighbours 4 I at 2.82–2.96 Å
Ag ×1 at 0.3219 0.6050 0.1112; neighbours 4 I at 2.81–2.88 Å
Ag ×1 at 0.9160 0.4135 0.6809; neighbours 4 I at 2.75–2.97 Å
Ag ×1 at 0.4767 0.3964 0.8279; neighbours 4 I at 2.80–2.90 Å
Ag ×1 at 0.1213 0.4130 0.8581; neighbours 4 I at 2.76–3.09 Å
Ag ×1 at 0.3197 0.2321 0.1341; neighbours 4 I at 2.77–2.92 Å
Ag ×1 at 0.7980 0.2098 0.8155; neighbours 4 I at 2.82–2.93 Å
Ag ×1 at 0.5650 0.2942 0.0503; neighbours 4 I at 2.83–2.92 Å
Ag ×1 at 0.6854 0.1225 0.2330; neighbours 4 I at 2.82–2.87 Å
Ag ×1 at 0.3772 0.9747 0.0905; neighbours 4 I at 2.80–2.90 Å
Ag ×1 at 0.6781 0.0932 0.6156; neighbours 4 I at 2.85–2.86 Å
Ag ×1 at 0.6447 0.9225 0.4169; neighbours 4 I at 2.83–2.97 Å
I ×1 at 0.4446 0.0070 0.5599; neighbours 3 Ag at 2.85–2.88 Å, 2 Rb at 3.57–3.62 Å
I ×1 at 0.7453 0.9516 0.8188; neighbours 3 Ag at 2.85–2.93 Å, 2 Rb at 3.62–3.63 Å
I ×1 at 0.6039 0.8933 0.1655; neighbours 4 Ag at 2.80–3.06 Å, 1 Rb at 4.56 Å
I ×1 at 0.1086 0.8478 0.5861; neighbours 4 Ag at 2.82–2.96 Å
I ×1 at 0.2505 0.7981 0.9576; neighbours 3 Ag at 2.85–2.89 Å, 2 Rb at 3.55–3.58 Å
I ×1 at 0.9621 0.7424 0.2013; neighbours 2 Ag at 2.77–2.87 Å, 2 Rb at 3.53–3.56 Å
I ×1 at 0.7081 0.6980 0.5225; neighbours 3 Ag at 2.83–2.93 Å, 2 Rb at 3.57–3.58 Å
I ×1 at 0.3619 0.6438 0.3549; neighbours 3 Ag at 2.76–2.82 Å, 1 Rb at 4.55 Å
I ×1 at 0.9007 0.5849 0.8622; neighbours 4 Ag at 2.80–3.09 Å
I ×1 at 0.5535 0.5538 0.0045; neighbours 3 Ag at 2.80–2.92 Å, 2 Rb at 3.60–3.62 Å
I ×1 at 0.2950 0.5034 0.6903; neighbours 3 Ag at 2.80–2.87 Å, 2 Rb at 3.61–3.65 Å
I ×1 at 0.9936 0.4471 0.4493; neighbours 2 Ag at 2.75–2.82 Å, 2 Rb at 3.50–3.58 Å
I ×1 at 0.1545 0.4170 0.1018; neighbours 3 Ag at 2.76–2.81 Å
I ×1 at 0.6588 0.3472 0.6536; neighbours 4 Ag at 2.82–2.97 Å
I ×1 at 0.5040 0.2904 0.3036; neighbours 3 Ag at 2.85–2.91 Å, 2 Rb at 3.64–3.68 Å
I ×1 at 0.8189 0.2629 0.0608; neighbours 3 Ag at 2.83–2.87 Å, 2 Rb at 3.61–3.72 Å
I ×1 at 0.0510 0.1933 0.7552; neighbours 3 Ag at 2.83–2.97 Å, 2 Rb at 3.63 Å
I ×1 at 0.4157 0.1537 0.9040; neighbours 4 Ag at 2.83–2.92 Å
I ×1 at 0.8507 0.0921 0.4258; neighbours 4 Ag at 2.85–2.97 Å
I ×1 at 0.1965 0.0402 0.2606; neighbours 3 Ag at 2.85–2.89 Å, 2 Rb at 3.59 Å
Volume 345.1 Å³ per formula unit, formation energy -138 kcal/mol